# Crystal structures (calculated, from a machine-learned potential, ±0.03 eV per atom)

Sr2AlBiO6
Space group Fm-3m (No. 225), 40 atoms in the conventional cell
Cell: a = 7.892 Å
Sr ×8 at 0.2500 0.7500 0.2500
Al ×4 at 0.0000 0.5000 0.0000
Bi ×4 at 0.0000 0.0000 0.0000
O ×24 at 0.2409 0.0000 0.5000
Volume 122.9 Å³ per formula unit, formation energy -25.45 eV per formula unit

AlBiS
Space group C2/c (No. 15), 24 atoms in the conventional cell
Cell: a = 15.798 Å, b = 6.364 Å, c = 6.846 Å, β = 111.95 °
Al ×8 at 0.3211 0.3256 0.3939
Bi ×8 at 0.4973 0.7413 0.4710
S ×8 at 0.2497 0.4894 0.5898
Volume 79.8 Å³ per formula unit, formation energy -1.97 eV per formula unit

Al5Bi3S12
Space group Cc (No. 9), 160 atoms in the conventional cell
Cell: a = 10.219 Å, b = 10.375 Å, c = 35.530 Å, β = 90.42 °
Al ×4 at 0.7326 0.9730 0.0010
Al ×4 at 0.7814 0.9976 0.3339
Al ×4 at 0.7465 0.9993 0.0890
Al ×4 at 0.7307 0.0046 0.4164
Al ×4 at 0.7737 0.0083 0.7459
Al ×4 at 0.2571 0.0108 0.2541
Al ×4 at 0.2341 0.0085 0.5817
Al ×4 at 0.2587 0.9903 0.1675
Al ×4 at 0.2242 0.9982 0.4944
Al ×4 at 0.2569 0.9902 0.8432
Bi ×4 at 0.5507 0.7749 0.2652
Bi ×4 at 0.5526 0.8087 0.6737
Bi ×4 at 0.4676 0.7504 0.9411
Bi ×4 at 0.4942 0.2262 0.0668
Bi ×4 at 0.5425 0.2508 0.3381
Bi ×4 at 0.4788 0.3176 0.6585
S ×4 at 0.7341 0.1509 0.0440
S ×4 at 0.7623 0.1702 0.3723
S ×4 at 0.7226 0.1804 0.7118
S ×4 at 0.0924 0.9945 0.2092
S ×4 at 0.0676 0.0281 0.5417
S ×4 at 0.0778 0.0377 0.8754
S ×4 at 0.2388 0.1513 0.1262
S ×4 at 0.2412 0.1850 0.4662
S ×4 at 0.2807 0.1447 0.7962
S ×4 at 0.9343 0.9974 0.2884
S ×4 at 0.9147 0.0276 0.6292
S ×4 at 0.8971 0.9890 0.9593
S ×4 at 0.4224 0.9963 0.2103
S ×4 at 0.3978 0.9939 0.5399
S ×4 at 0.4375 0.9428 0.8749
S ×4 at 0.7388 0.8304 0.0502
S ×4 at 0.7466 0.8419 0.3748
S ×4 at 0.7725 0.8242 0.7111
S ×4 at 0.2534 0.8239 0.1264
S ×4 at 0.2018 0.8069 0.4699
S ×4 at 0.2555 0.8278 0.7965
S ×4 at 0.6082 0.0064 0.2888
S ×4 at 0.5606 0.9869 0.6245
S ×4 at 0.5663 0.9950 0.9589
Volume 470.8 Å³ per formula unit, formation energy -16.04 eV per formula unit

Al5Bi3S12
Space group P1 (No. 1), 80 atoms in the conventional cell
Cell: a = 7.353 Å, b = 7.377 Å, c = 35.032 Å, α = 88.94 °, β = 89.79 °, γ = 89.80 °
Al: neighbours 4 S at 2.18–2.38 Å
Bi: neighbours 4 to 6 S at 2.48–3.39 Å
S: neighbours 1 to 2 Al at 2.18–2.38 Å, 0 to 2 Bi at 2.48–3.39 Å
Volume 474.9 Å³ per formula unit, formation energy -16.21 eV per formula unit

# Crystal structures (±0.7 kcal/mol per atom)

Al4Bi3S12
Space group Ccce (No. 68), 152 atoms in the conventional cell, origin choice 2
Cell: a = 9.952 Å, b = 10.326 Å, c = 37.057 Å
Al ×8 at 0.7500 0.0000 0.1630; neighbours 4 S at 2.24–2.32 Å
Al ×8 at 0.7500 0.0000 0.4891; neighbours 4 S at 2.21–2.29 Å
Al ×8 at 0.7500 0.0000 0.2434; neighbours 4 S at 2.22–2.32 Å
Al ×8 at 0.2500 0.5000 0.9085; neighbours 4 S at 2.20–2.36 Å
Bi ×8 at 0.5000 0.2500 0.4634; neighbours 6 S at 2.79–3.34 Å
Bi ×8 at 0.5000 0.2500 0.7933; neighbours 4 S at 2.76–2.85 Å
Bi ×8 at 0.5000 0.2500 0.1180; neighbours 4 S at 2.57–2.61 Å
S ×16 at 0.5785 0.0064 0.2051; neighbours 2 Al at 2.22–2.32 Å, 1 Bi at 2.76 Å
S ×16 at 0.5591 0.0158 0.5236; neighbours 1 S at 2.13 Å, 1 Al at 2.29 Å, 2 Bi at 2.85–3.34 Å
S ×16 at 0.5572 0.9964 0.8795; neighbours 1 Al at 2.20 Å, 1 Bi at 2.61 Å
S ×16 at 0.7428 0.3057 0.3641; neighbours 1 Al at 2.24 Å, 1 Bi at 2.57 Å
S ×16 at 0.7712 0.3056 0.7260; neighbours 1 S at 2.11 Å, 1 Al at 2.32 Å, 1 Bi at 2.85 Å
S ×16 at 0.7634 0.3331 0.0482; neighbours 2 Al at 2.21–2.36 Å, 1 Bi at 2.79 Å
Volume 476.0 Å³ per formula unit, formation energy -252 kcal/mol

Al5Bi3Se12
Space group Cc (No. 9), 160 atoms in the conventional cell
Cell: a = 11.166 Å, b = 10.999 Å, c = 35.532 Å, β = 90.37 °
Al ×4 at 0.9805 0.9443 0.8259; neighbours 4 Se at 2.35–2.45 Å
Al ×4 at 0.5456 0.5048 0.1744; neighbours 4 Se at 2.37–2.43 Å
Al ×4 at 0.5083 0.5001 0.5000; neighbours 4 Se at 2.36–2.42 Å
Al ×4 at 0.0007 0.9770 0.9138; neighbours 4 Se at 2.36–2.41 Å
Al ×4 at 0.0062 0.9767 0.5859; neighbours 4 Se at 2.38–2.42 Å
Al ×4 at 0.0294 0.5137 0.0745; neighbours 4 Se at 2.33–2.44 Å
Al ×4 at 0.9459 0.5210 0.4236; neighbours 4 Se at 2.36–2.45 Å
Al ×4 at 0.9972 0.4904 0.7498; neighbours 4 Se at 2.36–2.40 Å
Al ×4 at 0.9790 0.5298 0.3357; neighbours 4 Se at 2.37–2.40 Å
Al ×4 at 0.0079 0.4979 0.6635; neighbours 4 Se at 2.37–2.42 Å
Bi ×4 at 0.2280 0.7077 0.8735; neighbours 4 Se at 2.88–3.12 Å
Bi ×4 at 0.2614 0.7368 0.2076; neighbours 4 Se at 2.67–3.36 Å
Bi ×4 at 0.2630 0.7173 0.5408; neighbours 4 Se at 2.74–3.26 Å
Bi ×4 at 0.7642 0.7630 0.1273; neighbours 4 Se at 2.87–3.12 Å
Bi ×4 at 0.2464 0.2876 0.4613; neighbours 4 Se at 2.68–3.40 Å
Bi ×4 at 0.2241 0.2272 0.7939; neighbours 4 Se at 2.67–3.37 Å
Se ×4 at 0.8022 0.4739 0.8724; neighbours 2 Al at 2.37–2.42 Å, 1 Bi at 3.04 Å
Se ×4 at 0.8401 0.5004 0.2049; neighbours 2 Al at 2.37–2.39 Å, 1 Bi at 3.03 Å
Se ×4 at 0.8770 0.4851 0.5252; neighbours 1 Se at 2.40 Å, 1 Al at 2.43 Å, 1 Bi at 3.26 Å
Se ×4 at 0.0146 0.8446 0.0464; neighbours 2 Al at 2.38–2.42 Å, 1 Bi at 2.90 Å
Se ×4 at 0.9934 0.8758 0.3653; neighbours 2 Al at 2.37–2.43 Å, 1 Bi at 3.12 Å
Se ×4 at 0.0464 0.8462 0.7243; neighbours 1 Se at 2.39 Å, 1 Al at 2.41 Å, 1 Bi at 3.36 Å
Se ×4 at 0.1260 0.4672 0.8849; neighbours 2 Al at 2.39–2.45 Å, 1 Bi at 2.91 Å
Se ×4 at 0.1672 0.4906 0.2097; neighbours 2 Al at 2.39–2.42 Å, 1 Bi at 2.91 Å
Se ×4 at 0.2158 0.4735 0.5458; neighbours 1 Al at 2.33 Å, 1 Bi at 2.74 Å
Se ×4 at 0.0088 0.3438 0.1182; neighbours 2 Al at 2.37–2.44 Å, 1 Bi at 3.00 Å
Se ×4 at 0.9568 0.3724 0.4734; neighbours 1 Se at 2.40 Å, 1 Al at 2.41 Å, 1 Bi at 3.40 Å
Se ×4 at 0.9796 0.3130 0.7887; neighbours 2 Al at 2.40 Å, 1 Bi at 2.89 Å
Se ×4 at 0.6648 0.4813 0.9560; neighbours 2 Al at 2.36 Å, 1 Bi at 3.10 Å
Se ×4 at 0.6353 0.5618 0.2786; neighbours 1 Se at 2.39 Å, 1 Al at 2.42 Å, 1 Bi at 3.37 Å
Se ×4 at 0.6875 0.4858 0.6229; neighbours 2 Al at 2.41–2.43 Å, 1 Bi at 2.87 Å
Se ×4 at 0.9732 0.2865 0.9519; neighbours 1 Al at 2.36 Å, 1 Bi at 2.68 Å
Se ×4 at 0.9870 0.3556 0.2959; neighbours 2 Al at 2.36–2.38 Å, 1 Bi at 3.07 Å
Se ×4 at 0.0134 0.3282 0.6222; neighbours 2 Al at 2.38–2.44 Å, 1 Bi at 2.96 Å
Se ×4 at 0.9855 0.7954 0.8770; neighbours 2 Al at 2.39–2.45 Å, 1 Bi at 2.88 Å
Se ×4 at 0.0339 0.8106 0.2033; neighbours 1 Al at 2.37 Å, 1 Bi at 2.67 Å
Se ×4 at 0.0077 0.8234 0.5387; neighbours 2 Al at 2.38 Å, 1 Bi at 3.08 Å
Se ×4 at 0.3387 0.4715 0.9580; neighbours 2 Al at 2.41–2.42 Å, 1 Bi at 2.85 Å
Se ×4 at 0.2887 0.5399 0.2986; neighbours 1 Al at 2.35 Å, 1 Bi at 2.67 Å
Se ×4 at 0.3670 0.4751 0.6362; neighbours 2 Al at 2.38–2.41 Å, 1 Bi at 3.12 Å
Volume 545.5 Å³ per formula unit, formation energy -304 kcal/mol